## Polymorphs of PdN4S4 (calculated, machine-learned potential, ±6 kJ/mol)

A) P2_1/c, 169.1 Å³ per formula unit, relative energy 19.0 kJ/mol
   Pd: 2 N at 1.99 Å, 2 S at 2.21 Å
   S: 1 to 2 N at 1.53–1.63 Å, 0 to 1 Pd at 2.21 Å
   N: 1 to 2 S at 1.53–1.63 Å, 0 to 1 Pd at 1.99 Å
B) P2_1/c, 160.6 Å³ per formula unit, relative energy 0.0 kJ/mol
   Pd: 2 N at 2.00–2.04 Å, 2 S at 2.27 Å
   S: 1 to 2 N at 1.51–1.68 Å, 0 to 1 Pd at 2.27 Å, 0 to 1 S at 2.19 Å
   N: 1 to 2 S at 1.51–1.68 Å, 0 to 1 Pd at 2.00–2.04 Å


## Coordination of Pd by N alone, 58 crystal sites

neighbours,share
4,66%
2,29%
1,3%
other,2%


## Polymorphs of PdN3SO3 (±1.2 kcal/mol)

a) P1, 128.1 Å³ per formula unit, relative energy 0.0 kcal/mol
   Pd: 1 N at 1.97–1.99 Å, 3 O at 2.02–2.20 Å
   S: 3 O at 1.42–1.52 Å, 1 N at 1.68 Å
   N: 1 N at 1.10–1.47 Å, 0 to 1 S at 1.68 Å, 0 to 1 Pd at 1.97–1.99 Å
   O: 1 S at 1.42–1.52 Å, 0 to 2 Pd at 2.02–2.20 Å

b) P1, 123.4 Å³ per formula unit, relative energy 78.4 kcal/mol
   Pd: 2 to 4 N at 1.77–2.31 Å, 1 to 2 O at 2.04–2.27 Å
   S: 3 O at 1.41–1.52 Å, 1 N at 1.59–1.69 Å
   N: 0 to 1 N at 1.09 Å, 0 to 2 Pd at 1.77–2.31 Å, 0 to 1 S at 1.59–1.69 Å
   O: 1 S at 1.41–1.52 Å, 0 to 1 Pd at 2.04–2.27 Å


## Polymorphs of Na2PdO6 (±1.4 kcal/mol)

A) P-31m, 108.8 Å³ per formula unit, energy above the lowest 131.2 kcal/mol
   Na: 6 O at 2.41 Å
   Pd: 6 O at 1.96 Å
   O: 1 Pd at 1.96 Å, 2 Na at 2.41 Å

B) P-1, 98.8 Å³ per formula unit, energy above the lowest 0.0 kcal/mol
   Na: 8 O at 2.23–2.70 Å
   Pd: 6 O at 1.99–2.05 Å
   O: 1 O at 1.41 Å, 1 Pd at 1.99 Å, 2 Na at 2.23–2.41 Å
   O: 1 O at 1.41 Å, 1 Pd at 2.02 Å, 3 Na at 2.25–2.70 Å
   O: 1 O at 1.47 Å, 1 Pd at 2.05 Å, 3 Na at 2.39–2.43 Å


## Polymorphs of Na3Pd (±7 meV/atom)

1) Fm-3m, 91.0 Å³ per formula unit, energy above the lowest 0 meV/atom
   Na: 10 Na at 3.09–3.57 Å, 4 Pd at 3.09 Å
   Na: 8 Na at 3.09 Å, 6 Pd at 3.57 Å
   Pd: 14 Na at 3.09–3.57 Å
2) Fm-3m, 90.8 Å³ per formula unit, energy above the lowest 0 meV/atom
   Na: 10 Na at 3.09–3.57 Å, 4 Pd at 3.09 Å
   Na: 8 Na at 3.09 Å, 6 Pd at 3.57 Å
   Pd: 14 Na at 3.09–3.57 Å


## Polymorphs of NbPd3

a) Pmmn, 59.7 Å³ per formula unit, energy above the lowest 0 meV/atom
   Nb: 12 Pd at 2.71–2.78 Å, 4 Nb at 3.86–3.92 Å
   Nb: 12 Pd at 2.74–2.78 Å, 4 Nb at 3.86 Å
   Pd: 8 Pd at 2.73–2.79 Å, 4 Nb at 2.77 Å
   Pd: 8 Pd at 2.72–2.81 Å, 4 Nb at 2.76–2.78 Å
   Pd: 4 Nb at 2.74–2.78 Å, 8 Pd at 2.76–2.78 Å
   Pd: 4 Nb at 2.71–2.74 Å, 8 Pd at 2.75–2.81 Å
b) I4/mmm, 59.7 Å³ per formula unit, energy above the lowest 2 meV/atom
   Nb: 12 Pd at 2.74–2.78 Å, 4 Nb at 3.87 Å
   Pd: 4 Nb at 2.74 Å, 8 Pd at 2.78 Å
   Pd: 8 Pd at 2.74–2.78 Å, 4 Nb at 2.78 Å


## Crystal structure (±5 kJ/mol per atom)

### Nb4Pd
Space group Fmmm (No. 69), 20 atoms in the conventional cell
Cell: a = 3.404 Å, b = 4.415 Å, c = 22.712 Å
Nb ×8 at 0.0000 0.0000 0.4053
Nb ×8 at 0.5000 0.0000 0.3028
Pd ×4 at 0.5000 0.0000 0.5000
Volume 85.3 Å³ per formula unit, formation energy -66 kJ/mol


## Polymorphs of PdNd2O4 (±7 meV/atom)

A) C2/m, 121.5 Å³ per formula unit, relative energy 135 meV/atom; a = 12.103 Å, b = 6.803 Å, c = 7.125 Å, β = 124.0 °
   Nd (0.500, 0.500, 0.500): 6 O at 2.23–2.39 Å
   Nd (0.500, 0.500, 0.000): 6 O at 2.38 Å
   Nd (0.750, 0.250, 0.500): 6 O at 2.24–2.36 Å
   Pd (0.081, 0.500, 0.733): 3 O at 2.17 Å
   O (0.985, 0.232, 0.736): 1 Pd at 2.17 Å, 3 Nd at 2.36–2.39 Å
   O (0.236, 0.000, 0.258): 1 Pd at 2.18 Å, 3 Nd at 2.36–2.38 Å
   O (0.221, 0.000, 0.674): 3 Nd at 2.23 Å

B) I4/mmm, 96.8 Å³ per formula unit, relative energy 0 meV/atom; a = 3.860 Å, c = 12.997 Å
   Nd (0.500, 0.500, 0.860): 9 O at 2.14–2.82 Å
   Pd (0.500, 0.500, 0.500): 6 O at 1.93–2.54 Å
   O (0.500, 0.500, 0.695): 5 Nd at 2.14–2.82 Å, 1 Pd at 2.54 Å
   O (0.500, 0.000, 0.500): 2 Pd at 1.93 Å, 4 Nd at 2.65 Å


## Crystal structure (±5 kJ/mol per atom)

NdPd2In4
Space group Pmc2_1 (No. 26), 70 atoms in the conventional cell
Cell: a = 4.513 Å, b = 9.793 Å, c = 32.543 Å
Nd ×2 at 0.5000 0.9582 0.6390
Nd ×2 at 0.5000 0.8257 0.3379
Nd ×2 at 0.5000 0.7849 0.9384
Nd ×2 at 0.0000 0.7023 0.5000
Nd ×2 at 0.0000 0.4569 0.6991
In ×2 at 0.5000 0.9661 0.7501
In ×2 at 0.5000 0.8786 0.4392
In ×2 at 0.5000 0.8269 0.8338
In ×2 at 0.5000 0.8061 0.0524
In ×2 at 0.5000 0.7119 0.5675
In ×2 at 0.5000 0.6146 0.6511
In ×2 at 0.5000 0.5295 0.8615
In ×2 at 0.5000 0.4695 0.5088
In ×2 at 0.5000 0.4483 0.7712
In ×2 at 0.5000 0.3099 0.6407
In ×2 at 0.0000 0.9800 0.8900
In ×2 at 0.0000 0.9513 0.5703
In ×2 at 0.0000 0.9490 0.9858
In ×2 at 0.0000 0.8784 0.1841
In ×2 at 0.0000 0.8100 0.6957
In ×2 at 0.0000 0.7957 0.2697
In ×2 at 0.0000 0.6723 0.7806
In ×2 at 0.0000 0.5628 0.9369
In ×2 at 0.0000 0.4673 0.5832
In ×2 at 0.0000 0.2986 0.8953
Pd ×2 at 0.5000 0.9387 0.5198
Pd ×2 at 0.5000 0.7765 0.2211
Pd ×2 at 0.5000 0.6969 0.7304
Pd ×2 at 0.5000 0.3961 0.9344
Pd ×2 at 0.0000 0.9527 0.8054
Pd ×2 at 0.0000 0.7966 0.1045
Pd ×2 at 0.0000 0.7168 0.6157
Pd ×2 at 0.0000 0.7078 0.8653
Pd ×2 at 0.0000 0.6860 0.0133
Pd ×2 at 0.0000 0.4237 0.8205
Volume 143.8 Å³ per formula unit, formation energy -498 kJ/mol


### NdPdIn
Space group P-62m (No. 189), 9 atoms in the conventional cell
Cell: a = 7.652 Å, c = 3.949 Å
Nd ×3; neighbours 5 Pd at 3.04–3.16 Å, 6 In at 3.24–3.39 Å, 6 Nd at 3.95–4.00 Å
In ×3; neighbours 4 Pd at 2.76–2.91 Å, 6 Nd at 3.24–3.39 Å, 2 In at 3.34 Å
Pd ×2; neighbours 3 In at 2.91 Å, 6 Nd at 3.04 Å
Pd ×1; neighbours 6 In at 2.76 Å, 3 Nd at 3.16 Å
Volume 66.7 Å³ per formula unit, formation energy −266 kJ/mol